Crystal structure (computed, machine-learned potential, ±0.03 eV per atom)

MgFeSi2O6
Space group Pbca (No. 61), 80 atoms in the conventional cell
Cell: a = 5.189 Å, b = 18.218 Å, c = 8.871 Å
Mg ×8 at 0.6268 0.1245 0.1558; neighbours 6 O at 2.02–2.15 Å
Fe ×8 at 0.3655 0.6218 0.9832; neighbours 6 O at 1.99–2.47 Å
Si ×8 at 0.5529 0.7286 0.6592; neighbours 4 O at 1.60–1.65 Å
Si ×8 at 0.7028 0.0265 0.8360; neighbours 4 O at 1.60–1.67 Å
O ×8 at 0.9468 0.1887 0.4988; neighbours 1 Si at 1.60 Å, 1 Mg at 2.03 Å, 1 Fe at 2.03 Å
O ×8 at 0.3035 0.4339 0.0148; neighbours 1 Si at 1.60 Å, 1 Fe at 1.99 Å, 1 Mg at 2.06 Å
O ×8 at 0.7017 0.5621 0.3352; neighbours 1 Si at 1.61 Å, 2 Mg at 2.05–2.15 Å, 1 Fe at 2.12 Å
O ×8 at 0.9027 0.4466 0.1996; neighbours 2 Si at 1.66 Å, 1 Fe at 2.47 Å
O ×8 at 0.9563 0.3167 0.6629; neighbours 1 Si at 1.61 Å, 2 Mg at 2.02–2.12 Å, 1 Fe at 2.16 Å
O ×8 at 0.1737 0.1972 0.7701; neighbours 2 Si at 1.64–1.65 Å, 1 Fe at 2.35 Å
Volume 104.8 Å³ per formula unit, formation energy -28.75 eV per formula unit